Relaxed crystal structures (calculated, machine-learned potential, ±0.03 eV/atom)

Mn2P2O9
Space group Pnma (No. 62), 52 atoms in the conventional cell
Cell: a = 13.559 Å, b = 6.060 Å, c = 7.478 Å
Mn ×4 at 0.3752 0.2500 0.3504; neighbours 6 O at 1.83–1.95 Å
Mn ×4 at 0.5000 0.0000 0.0000; neighbours 6 O at 1.86–1.95 Å
P ×4 at 0.4377 0.7500 0.3533; neighbours 4 O at 1.49–1.61 Å
P ×4 at 0.1936 0.2500 0.4138; neighbours 4 O at 1.53–1.55 Å
O ×8 at 0.8691 0.5423 0.5637; neighbours 1 P at 1.53 Å, 1 Mn at 1.86 Å
O ×4 at 0.9950 0.7500 0.3353; neighbours 1 P at 1.61 Å, 2 Mn at 1.95 Å
O ×4 at 0.4629 0.2500 0.1435; neighbours 3 Mn at 1.92–1.95 Å
O ×4 at 0.2515 0.2500 0.2347; neighbours 1 P at 1.55 Å, 1 Mn at 1.89 Å
O ×8 at 0.8708 0.9476 0.1543; neighbours 1 P at 1.50 Å, 1 Mn at 1.83 Å
O ×4 at 0.4889 0.2500 0.4990; neighbours 1 P at 1.49 Å, 1 Mn at 1.90 Å
O ×4 at 0.2159 0.7500 0.0410; neighbours 1 P at 1.55 Å, 1 Mn at 1.89 Å
Volume 153.6 Å³ per formula unit, formation energy -2.076 eV/atom

Mn2P3O12
Space group R-3 (No. 148), 102 atoms in the conventional cell
Cell: a = 8.000 Å, c = 21.299 Å
Mn ×6 at 0.3333 0.6667 0.0195; neighbours 6 O at 1.86–1.88 Å
Mn ×6 at 0.0000 0.0000 0.1396; neighbours 6 O at 1.85 Å
P ×18 at 0.3812 0.0497 0.0823; neighbours 4 O at 1.52 Å
O ×18 at 0.7945 0.2427 0.0309; neighbours 1 P at 1.54 Å, 1 Mn at 1.86 Å
O ×18 at 0.1630 0.9622 0.0871; neighbours 1 P at 1.53 Å, 1 Mn at 1.85 Å
O ×18 at 0.1935 0.1919 0.1883; neighbours 1 P at 1.53 Å, 1 Mn at 1.86 Å
O ×18 at 0.2373 0.4419 0.2647; neighbours 1 P at 1.52 Å, 1 Mn at 1.88 Å
Volume 196.8 Å³ per formula unit, formation energy -2.018 eV/atom
Same arrangement of atoms: Bi2P3O12, Fe2S3O12, Al2Se3O12, In2S3O12

Mn2P2O7
Space group P2_1/c (No. 14), 22 atoms in the conventional cell
Cell: a = 4.520 Å, b = 10.276 Å, c = 5.371 Å, β = 96.98 °
Mn ×4 at 0.6022 0.6534 0.4101; neighbours 6 O at 2.12–2.29 Å
P ×4 at 0.8585 0.1106 0.6501; neighbours 4 O at 1.51–1.57 Å
O ×2 at 0.0000 0.0000 0.5000; neighbours 2 P at 1.57 Å
O ×4 at 0.6296 0.3217 0.9638; neighbours 1 P at 1.52 Å, 2 Mn at 2.16 Å
O ×4 at 0.7120 0.0445 0.8575; neighbours 1 P at 1.52 Å, 2 Mn at 2.12–2.29 Å
O ×4 at 0.8859 0.6981 0.7470; neighbours 1 P at 1.51 Å, 2 Mn at 2.14–2.24 Å
Volume 123.8 Å³ per formula unit, formation energy -2.523 eV/atom

MnPO4
Space group Pbca (No. 61), 48 atoms in the conventional cell
Cell: a = 7.638 Å, b = 8.804 Å, c = 8.354 Å
Mn ×8 at 0.1849 0.0542 0.5242; neighbours 5 O at 1.82–2.02 Å
P ×8 at 0.9865 0.6405 0.3009; neighbours 4 O at 1.49–1.60 Å
O ×8 at 0.3773 0.9902 0.6346; neighbours 1 P at 1.52 Å, 1 Mn at 1.82 Å
O ×8 at 0.9000 0.7923 0.3147; neighbours 1 P at 1.49 Å, 1 Mn at 2.02 Å
O ×8 at 0.1689 0.6435 0.3746; neighbours 1 P at 1.52 Å, 1 Mn at 1.85 Å
O ×8 at 0.5157 0.5972 0.3836; neighbours 1 P at 1.60 Å, 2 Mn at 1.97–2.01 Å
Volume 70.2 Å³ per formula unit, formation energy -2.281 eV/atom

MnP2O7
Space group C2/c (No. 15), 80 atoms in the conventional cell
Cell: a = 9.245 Å, b = 7.862 Å, c = 12.787 Å, β = 110.34 °
Mn ×8 at 0.3512 0.2292 0.8543; neighbours 6 O at 1.87–1.90 Å
P ×8 at 0.6233 0.9557 0.9260; neighbours 4 O at 1.51–1.58 Å
P ×8 at 0.1661 0.0893 0.3655; neighbours 4 O at 1.51–1.58 Å
O ×8 at 0.7230 0.9107 0.8582; neighbours 1 P at 1.51 Å, 1 Mn at 1.87 Å
O ×8 at 0.5245 0.0391 0.6480; neighbours 1 P at 1.51 Å, 1 Mn at 1.89 Å
O ×8 at 0.2961 0.2658 0.6988; neighbours 1 P at 1.52 Å, 1 Mn at 1.90 Å
O ×8 at 0.4888 0.6104 0.1202; neighbours 1 P at 1.51 Å, 1 Mn at 1.88 Å
O ×8 at 0.2930 0.0984 0.4864; neighbours 2 P at 1.58 Å
O ×8 at 0.4034 0.8035 0.5087; neighbours 1 P at 1.53 Å, 1 Mn at 1.88 Å
O ×8 at 0.1785 0.9117 0.3220; neighbours 1 P at 1.52 Å, 1 Mn at 1.87 Å
Volume 108.9 Å³ per formula unit, formation energy -2.219 eV/atom

MnP3O9
Space group P1 (No. 1), 78 atoms in the conventional cell
Cell: a = 9.302 Å, b = 10.675 Å, c = 11.461 Å, α = 112.86 °, β = 109.71 °, γ = 99.07 °
Mn: neighbours 6 O at 1.89–2.14 Å
P: neighbours 4 O at 1.46–1.60 Å
O: neighbours 1 to 2 P at 1.46–1.60 Å, 0 to 1 Mn at 1.89–2.14 Å
Volume 155.2 Å³ per formula unit, formation energy -2.372 eV/atom

MnP2O7
Space group P2_1/c (No. 14), 40 atoms in the conventional cell
Cell: a = 8.224 Å, b = 4.764 Å, c = 13.323 Å, β = 114.08 °
Mn ×4 at 0.2567 0.2488 0.5114; neighbours 6 O at 1.85–1.88 Å
P ×4 at 0.1596 0.7494 0.6277; neighbours 4 O at 1.51–1.57 Å
P ×4 at 0.6719 0.2530 0.1190; neighbours 4 O at 1.51–1.57 Å
O ×4 at 0.1722 0.4415 0.6028; neighbours 1 P at 1.52 Å, 1 Mn at 1.87 Å
O ×4 at 0.2894 0.9342 0.6034; neighbours 1 P at 1.52 Å, 1 Mn at 1.88 Å
O ×4 at 0.5097 0.8613 0.8987; neighbours 1 P at 1.52 Å, 1 Mn at 1.88 Å
O ×4 at 0.6641 0.5574 0.0837; neighbours 1 P at 1.52 Å, 1 Mn at 1.88 Å
O ×4 at 0.7898 0.2402 0.2455; neighbours 2 P at 1.57 Å
O ×4 at 0.0278 0.1335 0.4208; neighbours 1 P at 1.51 Å, 1 Mn at 1.86 Å
O ×4 at 0.7757 0.0716 0.0723; neighbours 1 P at 1.51 Å, 1 Mn at 1.85 Å
Volume 119.1 Å³ per formula unit, formation energy -2.230 eV/atom

Mn2P4O13
Space group P2_1/c (No. 14), 76 atoms in the conventional cell
Cell: a = 8.308 Å, b = 8.794 Å, c = 13.140 Å, β = 108.21 °
Mn ×4 at 0.5338 0.0041 0.2177; neighbours 6 O at 1.88–2.32 Å
Mn ×4 at 0.9385 0.9974 0.2295; neighbours 6 O at 1.86–2.32 Å
P ×4 at 0.6588 0.7646 0.4280; neighbours 4 O at 1.48–1.59 Å
P ×4 at 0.7700 0.2749 0.3434; neighbours 4 O at 1.47–1.61 Å
P ×4 at 0.7325 0.6981 0.1593; neighbours 4 O at 1.48–1.60 Å
P ×4 at 0.0189 0.7526 0.4322; neighbours 4 O at 1.48–1.60 Å
O ×4 at 0.5453 0.6286 0.4073; neighbours 1 P at 1.49 Å, 1 Mn at 1.91 Å
O ×4 at 0.6220 0.8885 0.3477; neighbours 1 P at 1.48 Å, 1 Mn at 1.93 Å
O ×4 at 0.6127 0.3487 0.3554; neighbours 1 P at 1.51 Å, 1 Mn at 1.88 Å
O ×4 at 0.6272 0.6219 0.2161; neighbours 1 P at 1.48 Å, 1 Mn at 2.08 Å
O ×4 at 0.6515 0.6597 0.0346; neighbours 2 P at 1.57–1.60 Å
O ×4 at 0.8479 0.7032 0.4542; neighbours 2 P at 1.59 Å
O ×4 at 0.7275 0.1374 0.2674; neighbours 1 P at 1.54 Å, 2 Mn at 1.93–2.32 Å
O ×4 at 0.7372 0.8739 0.1654; neighbours 1 P at 1.55 Å, 2 Mn at 1.95–2.32 Å
O ×4 at 0.8625 0.1929 0.4563; neighbours 2 P at 1.56–1.61 Å
O ×4 at 0.8877 0.3833 0.3183; neighbours 1 P at 1.47 Å, 1 Mn at 2.01 Å
O ×4 at 0.9806 0.8878 0.3614; neighbours 1 P at 1.48 Å, 1 Mn at 1.92 Å
O ×4 at 0.9135 0.6432 0.1902; neighbours 1 P at 1.51 Å, 1 Mn at 1.86 Å
O ×4 at 0.9010 0.1169 0.1004; neighbours 1 P at 1.49 Å, 1 Mn at 1.94 Å
Volume 228.0 Å³ per formula unit, formation energy -2.361 eV/atom

---

Relaxed crystal structures (±0.7 kcal/mol per atom)

MnPO4
Space group P31c (No. 159), 36 atoms in the conventional cell
Cell: a = 7.199 Å, c = 9.079 Å
Mn ×6; neighbours 5 O at 1.82–2.32 Å
P ×2; neighbours 4 O at 1.52–1.60 Å
P ×2; neighbours 4 O at 1.46–1.58 Å
P ×2; neighbours 4 O at 1.53 Å
O ×2; neighbours 1 P at 1.55 Å, 3 Mn at 2.32 Å
O ×6; neighbours 1 P at 1.58 Å, 1 Mn at 1.82 Å
O ×6; neighbours 1 P at 1.52 Å, 1 Mn at 1.86 Å
O ×6; neighbours 1 P at 1.53 Å, 1 Mn at 1.88 Å
O ×2; neighbours 1 P at 1.60 Å, 3 Mn at 2.20 Å
O ×2; neighbours 1 P at 1.46 Å
Volume 67.9 Å³ per formula unit, formation energy -300 kcal/mol

MnP4O11
Space group P-1 (No. 2), 64 atoms in the conventional cell
Cell: a = 9.226 Å, b = 9.263 Å, c = 10.691 Å, α = 108.69 °, β = 108.58 °, γ = 90.40 °
Mn ×2; neighbours 6 O at 2.11–2.29 Å
Mn ×2; neighbours 6 O at 2.12–2.27 Å
P ×2; neighbours 4 O at 1.47–1.63 Å
P ×2; neighbours 4 O at 1.46–1.58 Å
P ×2; neighbours 4 O at 1.45–1.58 Å
P ×2; neighbours 4 O at 1.45–1.58 Å
P ×2; neighbours 4 O at 1.47–1.61 Å
P ×2; neighbours 4 O at 1.46–1.58 Å
P ×2; neighbours 4 O at 1.47–1.63 Å
P ×2; neighbours 4 O at 1.47–1.62 Å
O ×2; neighbours 2 P at 1.57–1.63 Å
O ×2; neighbours 1 P at 1.47 Å, 1 Mn at 2.12 Å
O ×2; neighbours 1 P at 1.47 Å, 1 Mn at 2.17 Å
O ×2; neighbours 2 P at 1.54–1.61 Å
O ×2; neighbours 2 P at 1.58 Å
O ×2; neighbours 1 P at 1.46 Å, 1 Mn at 2.27 Å
O ×2; neighbours 2 P at 1.54–1.61 Å
O ×2; neighbours 2 P at 1.58 Å
O ×2; neighbours 2 P at 1.56–1.63 Å
O ×2; neighbours 1 P at 1.45 Å, 1 Mn at 2.18 Å
O ×2; neighbours 2 P at 1.54–1.61 Å
O ×2; neighbours 2 P at 1.55–1.61 Å
O ×2; neighbours 1 P at 1.45 Å, 1 Mn at 2.25 Å
O ×2; neighbours 2 P at 1.55–1.60 Å
O ×2; neighbours 1 P at 1.47 Å, 1 Mn at 2.12 Å
O ×2; neighbours 1 P at 1.47 Å, 1 Mn at 2.11 Å
O ×2; neighbours 1 P at 1.46 Å, 1 Mn at 2.29 Å
O ×2; neighbours 2 P at 1.55–1.62 Å
O ×2; neighbours 1 P at 1.47 Å, 1 Mn at 2.12 Å
O ×2; neighbours 1 P at 1.47 Å, 1 Mn at 2.11 Å
O ×2; neighbours 1 P at 1.47 Å, 1 Mn at 2.17 Å
O ×2; neighbours 1 P at 1.47 Å, 1 Mn at 2.11 Å
Volume 203.6 Å³ per formula unit, formation energy -880 kcal/mol

Mn2PO5
Space group P-1 (No. 2), 16 atoms in the conventional cell
Cell: a = 4.972 Å, b = 6.401 Å, c = 6.735 Å, α = 111.40 °, β = 99.87 °, γ = 104.59 °
Mn ×2; neighbours 6 O at 1.89–2.33 Å
Mn ×2; neighbours 5 O at 2.07–2.19 Å
P ×2; neighbours 4 O at 1.53–1.55 Å
O ×2; neighbours 1 P at 1.53 Å, 1 Mn at 1.92 Å
O ×2; neighbours 4 Mn at 1.89–2.16 Å
O ×2; neighbours 1 P at 1.53 Å, 2 Mn at 2.09–2.33 Å
O ×2; neighbours 1 P at 1.55 Å, 2 Mn at 1.96–2.19 Å
O ×2; neighbours 1 P at 1.53 Å, 2 Mn at 2.07–2.24 Å
Volume 92.3 Å³ per formula unit, formation energy -429 kcal/mol

MnP4O12
Space group P-1 (No. 2), 34 atoms in the conventional cell
Cell: a = 7.106 Å, b = 7.273 Å, c = 9.621 Å, α = 92.70 °, β = 109.59 °, γ = 114.70 °
Mn ×1; neighbours 6 O at 1.87–1.90 Å
Mn ×1; neighbours 6 O at 1.91–2.10 Å
P ×2; neighbours 4 O at 1.49–1.60 Å
P ×2; neighbours 4 O at 1.44–1.63 Å
P ×2; neighbours 4 O at 1.47–1.58 Å
P ×2; neighbours 4 O at 1.48–1.59 Å
O ×2; neighbours 1 P at 1.44 Å
O ×2; neighbours 1 P at 1.47 Å, 1 Mn at 2.10 Å
O ×2; neighbours 1 P at 1.49 Å, 1 Mn at 1.91 Å
O ×2; neighbours 1 P at 1.54 Å, 1 Mn at 1.87 Å
O ×2; neighbours 2 P at 1.57–1.63 Å
O ×2; neighbours 1 P at 1.52 Å, 1 Mn at 1.87 Å
O ×2; neighbours 2 P at 1.58–1.60 Å
O ×2; neighbours 2 P at 1.58 Å
O ×2; neighbours 2 P at 1.59 Å
O ×2; neighbours 1 P at 1.49 Å, 1 Mn at 1.90 Å
O ×2; neighbours 1 P at 1.48 Å, 1 Mn at 1.92 Å
O ×2; neighbours 1 P at 1.51 Å
Volume 207.6 Å³ per formula unit, formation energy -855 kcal/mol